# Crystal structures (computed, ±1.2 kcal/mol per atom)

LiCrVP2O8F2
Space group P1 (No. 1), 45 atoms in the conventional cell
Cell: a = 5.047 Å, b = 7.167 Å, c = 14.345 Å, α = 91.67 °, β = 93.99 °, γ = 106.20 °
Li ×1; neighbours 1 F at 1.88 Å, 4 O at 1.99–2.29 Å
Li ×1; neighbours 1 F at 1.90 Å, 4 O at 2.01–2.13 Å
Li ×1; neighbours 1 F at 1.88 Å, 4 O at 1.98–2.29 Å
V ×1; neighbours 4 O at 1.82–1.97 Å, 2 F at 1.89 Å
V ×1; neighbours 4 O at 1.75–1.96 Å, 2 F at 1.88–1.96 Å
V ×1; neighbours 4 O at 1.78–1.97 Å, 2 F at 1.94 Å
Cr ×1; neighbours 2 F at 1.91–1.95 Å, 4 O at 1.92–1.98 Å
Cr ×1; neighbours 4 O at 1.91–2.00 Å, 2 F at 1.92–1.94 Å
Cr ×1; neighbours 2 F at 1.91–1.95 Å, 4 O at 1.93–1.99 Å
P ×1; neighbours 4 O at 1.51–1.57 Å
P ×1; neighbours 4 O at 1.50–1.57 Å
P ×1; neighbours 4 O at 1.51–1.58 Å
P ×1; neighbours 4 O at 1.51–1.57 Å
P ×1; neighbours 4 O at 1.51–1.56 Å
P ×1; neighbours 4 O at 1.50–1.59 Å
O ×1; neighbours 1 P at 1.53 Å, 1 Cr at 1.98 Å, 1 Li at 2.01 Å
O ×1; neighbours 1 P at 1.58 Å, 1 V at 1.82 Å, 1 Li at 2.29 Å
O ×1; neighbours 1 P at 1.51 Å, 1 Cr at 1.92 Å
O ×1; neighbours 1 P at 1.51 Å, 1 Cr at 1.92 Å
O ×1; neighbours 1 P at 1.56 Å, 1 V at 1.86 Å, 1 Li at 2.13 Å
O ×1; neighbours 1 P at 1.52 Å, 1 Li at 1.98 Å, 1 Cr at 2.00 Å
O ×1; neighbours 1 P at 1.54 Å, 1 V at 1.96 Å, 1 Li at 2.08 Å
O ×1; neighbours 1 P at 1.57 Å, 1 V at 1.78 Å
O ×1; neighbours 1 P at 1.54 Å, 1 V at 1.96 Å, 1 Li at 2.02 Å
O ×1; neighbours 1 P at 1.51 Å, 1 Cr at 1.96 Å
O ×1; neighbours 1 P at 1.50 Å, 1 Cr at 1.93 Å
O ×1; neighbours 1 P at 1.54 Å, 1 V at 1.96 Å, 1 Li at 2.05 Å
O ×1; neighbours 1 P at 1.54 Å, 1 V at 1.97 Å, 1 Li at 2.04 Å
O ×1; neighbours 1 P at 1.51 Å, 1 Cr at 1.91 Å
O ×1; neighbours 1 P at 1.51 Å, 1 Cr at 1.97 Å
O ×1; neighbours 1 P at 1.54 Å, 1 V at 1.96 Å, 1 Li at 2.04 Å
O ×1; neighbours 1 P at 1.59 Å, 1 V at 1.75 Å
O ×1; neighbours 1 P at 1.54 Å, 1 V at 1.97 Å, 1 Li at 2.02 Å
O ×1; neighbours 1 P at 1.53 Å, 1 Li at 1.99 Å, 1 Cr at 1.99 Å
O ×1; neighbours 1 P at 1.57 Å, 1 V at 1.78 Å
O ×1; neighbours 1 P at 1.51 Å, 1 Cr at 1.93 Å
O ×1; neighbours 1 P at 1.50 Å, 1 Cr at 1.95 Å
O ×1; neighbours 1 P at 1.57 Å, 1 V at 1.83 Å, 1 Li at 2.29 Å
O ×1; neighbours 1 P at 1.50 Å, 1 Cr at 1.92 Å
F ×1; neighbours 1 V at 1.89 Å, 1 Cr at 1.92 Å
F ×1; neighbours 1 Li at 1.88 Å, 1 Cr at 1.95 Å, 1 V at 1.96 Å
F ×1; neighbours 1 V at 1.88 Å, 1 Cr at 1.91 Å
F ×1; neighbours 1 Li at 1.90 Å, 1 V at 1.94 Å, 1 Cr at 1.95 Å
F ×1; neighbours 1 Li at 1.88 Å, 1 V at 1.94 Å, 1 Cr at 1.94 Å
F ×1; neighbours 1 V at 1.90 Å, 1 Cr at 1.91 Å
Volume 165.5 Å³ per formula unit, formation energy −905 kcal/mol

Sn2OsMoO6
Space group Fm-3m (No. 225), 40 atoms in the conventional cell
Cell: a = 7.894 Å
Sn ×8; neighbours 12 O at 2.79 Å
Mo ×4; neighbours 6 O at 1.95 Å
Os ×4; neighbours 6 O at 1.99 Å
O ×24; neighbours 1 Mo at 1.95 Å, 1 Os at 1.99 Å, 4 Sn at 2.79 Å
Volume 123.0 Å³ per formula unit, formation energy −282 kcal/mol

Eu3Ga8
Space group Immm (No. 71), 22 atoms in the conventional cell
Cell: a = 4.333 Å, b = 4.356 Å, c = 25.678 Å
Eu ×2; neighbours 12 Ga at 3.28–3.32 Å, 8 Eu at 4.33–4.39 Å
Eu ×4; neighbours 14 Ga at 3.27–3.40 Å, 6 Eu at 4.33–4.39 Å
Ga ×4; neighbours 4 Ga at 2.63 Å, 4 Eu at 3.39 Å
Ga ×4; neighbours 3 Ga at 2.47–2.51 Å, 6 Eu at 3.32–3.36 Å
Ga ×4; neighbours 3 Ga at 2.47 Å, 6 Eu at 3.28–3.36 Å
Ga ×4; neighbours 5 Ga at 2.49–2.64 Å, 4 Eu at 3.27 Å
Volume 242.3 Å³ per formula unit, formation energy −141 kcal/mol

SrBi2Ta2O9
Space group Aea2 (No. 41), 56 atoms in the conventional cell
Cell: a = 5.531 Å, b = 24.859 Å, c = 5.569 Å
Sr ×4; neighbours 12 O at 2.62–2.86 Å
Ta ×8; neighbours 6 O at 1.88–2.09 Å
Bi ×8; neighbours 5 O at 2.14–2.54 Å
O ×8; neighbours 1 Ta at 1.88 Å, 1 Bi at 2.30 Å
O ×8; neighbours 4 Bi at 2.14–2.54 Å
O ×4; neighbours 2 Ta at 2.09 Å, 4 Sr at 2.71–2.86 Å
O ×8; neighbours 2 Ta at 1.93–2.02 Å, 2 Sr at 2.67–2.76 Å
O ×8; neighbours 2 Ta at 1.93–2.02 Å, 2 Sr at 2.62–2.83 Å
Volume 191.4 Å³ per formula unit, formation energy −827 kcal/mol

Li3MnF5
Space group Pnma (No. 62), 36 atoms in the conventional cell
Cell: a = 6.494 Å, b = 7.728 Å, c = 8.020 Å
Li ×8; neighbours 4 F at 1.83–1.97 Å
Li ×4; neighbours 5 F at 1.89–2.03 Å
Mn ×4; neighbours 6 F at 2.06–2.15 Å
F ×4; neighbours 3 Li at 1.94–1.97 Å, 1 Mn at 2.11 Å
F ×4; neighbours 1 Li at 1.89 Å, 2 Mn at 2.10–2.15 Å
F ×4; neighbours 3 Li at 1.83–1.96 Å, 1 Mn at 2.06 Å
F ×8; neighbours 3 Li at 1.86–2.03 Å, 1 Mn at 2.11 Å
Volume 100.6 Å³ per formula unit, formation energy −637 kcal/mol

MgMn2Al2O6
Space group R-3 (No. 148), 33 atoms in the conventional cell
Cell: a = 4.955 Å, c = 15.251 Å
Mg ×3; neighbours 6 O at 2.02 Å
Mn ×6; neighbours 6 O at 2.13–2.29 Å
Al ×6; neighbours 6 O at 1.86–2.04 Å
O ×18; neighbours 2 Al at 1.86–2.04 Å, 1 Mg at 2.02 Å, 2 Mn at 2.13–2.29 Å
Volume 108.1 Å³ per formula unit, formation energy −704 kcal/mol

Li4Co2MnO7
Space group P1 (No. 1), 28 atoms in the conventional cell
Cell: a = 6.337 Å, b = 6.347 Å, c = 6.350 Å, α = 71.56 °, β = 71.70 °, γ = 71.67 °
Li ×1; neighbours 6 O at 1.99–2.20 Å
Li ×1; neighbours 6 O at 1.98–2.14 Å
Li ×1; neighbours 6 O at 2.03–2.19 Å
Li ×1; neighbours 6 O at 2.01–2.14 Å
Li ×1; neighbours 6 O at 2.05–2.12 Å
Li ×1; neighbours 6 O at 2.01–2.21 Å
Li ×1; neighbours 6 O at 2.02–2.15 Å
Li ×1; neighbours 6 O at 1.97–2.09 Å
Mn ×1; neighbours 6 O at 1.85–1.93 Å
Mn ×1; neighbours 6 O at 1.85–1.95 Å
Co ×1; neighbours 6 O at 1.88–1.95 Å
Co ×1; neighbours 6 O at 1.89–1.93 Å
Co ×1; neighbours 6 O at 1.89–1.97 Å
Co ×1; neighbours 6 O at 1.89–1.96 Å
O ×1; neighbours 1 Mn at 1.85 Å, 1 Co at 1.91 Å, 4 Li at 2.01–2.10 Å
O ×1; neighbours 1 Mn at 1.85 Å, 1 Co at 1.91 Å, 4 Li at 2.05–2.07 Å
O ×1; neighbours 3 Co at 1.90–1.93 Å, 3 Li at 2.05–2.19 Å
O ×1; neighbours 1 Mn at 1.91 Å, 2 Co at 1.94 Å, 3 Li at 2.06–2.10 Å
O ×1; neighbours 2 Mn at 1.92 Å, 1 Co at 1.97 Å, 3 Li at 2.10–2.14 Å
O ×1; neighbours 2 Co at 1.91–1.93 Å, 1 Mn at 1.92 Å, 3 Li at 2.09–2.20 Å
O ×1; neighbours 2 Co at 1.89 Å, 4 Li at 1.97–2.08 Å
O ×1; neighbours 2 Mn at 1.89 Å, 4 Li at 2.04–2.10 Å
O ×1; neighbours 1 Mn at 1.89 Å, 2 Co at 1.93 Å, 3 Li at 2.11–2.14 Å
O ×1; neighbours 2 Co at 1.88 Å, 4 Li at 1.98–2.08 Å
O ×1; neighbours 1 Mn at 1.89 Å, 2 Co at 1.92–1.96 Å, 3 Li at 2.07–2.15 Å
O ×1; neighbours 2 Co at 1.91–1.93 Å, 1 Mn at 1.95 Å, 3 Li at 2.05–2.21 Å
O ×1; neighbours 2 Co at 1.92–1.95 Å, 1 Mn at 1.93 Å, 3 Li at 2.04–2.10 Å
O ×1; neighbours 2 Co at 1.89 Å, 4 Li at 1.99–2.03 Å
Volume 111.7 Å³ per formula unit, formation energy −623 kcal/mol

La2RuAg
Space group Fm-3m (No. 225), 16 atoms in the conventional cell
Cell: a = 7.307 Å
La ×8; neighbours 4 Ru at 3.16 Å, 4 Ag at 3.16 Å, 18 La at 3.65–5.17 Å
Ag ×4; neighbours 8 La at 3.16 Å
Ru ×4; neighbours 8 La at 3.16 Å
Volume 97.5 Å³ per formula unit, formation energy −12 kcal/mol


# Crystal structures (±0.7 kcal/mol per atom)

SiO2
Space group Cm (No. 8), 72 atoms in the conventional cell
Cell: a = 10.168 Å, b = 15.074 Å, c = 8.895 Å, β = 105.15 °
Si ×4; neighbours 4 O at 1.60 Å
Si ×4; neighbours 4 O at 1.59–1.61 Å
Si ×4; neighbours 4 O at 1.60 Å
Si ×4; neighbours 4 O at 1.60 Å
Si ×4; neighbours 4 O at 1.60 Å
Si ×4; neighbours 4 O at 1.59–1.61 Å
O ×4; neighbours 2 Si at 1.59 Å
O ×2; neighbours 2 Si at 1.61 Å
O ×4; neighbours 2 Si at 1.60 Å
O ×2; neighbours 2 Si at 1.61 Å
O ×4; neighbours 2 Si at 1.61 Å
O ×4; neighbours 2 Si at 1.60 Å
O ×2; neighbours 2 Si at 1.61 Å
O ×4; neighbours 2 Si at 1.61 Å
O ×4; neighbours 2 Si at 1.61 Å
O ×4; neighbours 2 Si at 1.60 Å
O ×4; neighbours 2 Si at 1.61 Å
O ×4; neighbours 2 Si at 1.60 Å
O ×2; neighbours 2 Si at 1.61 Å
O ×4; neighbours 2 Si at 1.59 Å
Volume 54.8 Å³ per formula unit, formation energy -218 kcal/mol

---

KVS2O8
Space group R-3 (No. 148), 36 atoms in the conventional cell
Cell: a = 4.763 Å, c = 23.296 Å
K ×3; neighbours 12 O at 2.85–3.24 Å
V ×3; neighbours 6 O at 2.00 Å
S ×6; neighbours 4 O at 1.44–1.48 Å
O ×6; neighbours 1 S at 1.44 Å, 3 K at 2.85 Å
O ×18; neighbours 1 S at 1.48 Å, 1 V at 2.00 Å, 1 K at 3.24 Å
Volume 152.6 Å³ per formula unit, formation energy -551 kcal/mol

---

V4OF11
Space group P-1 (No. 2), 32 atoms in the conventional cell
Cell: a = 5.100 Å, b = 5.316 Å, c = 16.848 Å, α = 83.67 °, β = 81.62 °, γ = 61.73 °
V ×2; neighbours 5 F at 1.90–1.97 Å, 1 O at 1.99 Å
V ×2; neighbours 1 O at 1.63 Å, 5 F at 1.91–2.03 Å
V ×2; neighbours 6 F at 1.90–1.96 Å
V ×1; neighbours 6 F at 1.91–1.97 Å
V ×1; neighbours 6 F at 1.90–1.95 Å
O ×2; neighbours 2 V at 1.63–1.99 Å
F ×2; neighbours 2 V at 1.92 Å
F ×2; neighbours 2 V at 1.90–1.97 Å
F ×2; neighbours 2 V at 1.92–1.94 Å
F ×2; neighbours 2 V at 1.90–1.96 Å
F ×2; neighbours 2 V at 1.90–1.96 Å
F ×2; neighbours 2 V at 1.90–1.96 Å
F ×2; neighbours 2 V at 1.91–2.03 Å
F ×2; neighbours 2 V at 1.91–1.97 Å
F ×2; neighbours 2 V at 1.91–1.94 Å
F ×2; neighbours 2 V at 1.92 Å
F ×2; neighbours 2 V at 1.91–1.95 Å
Volume 198.8 Å³ per formula unit, formation energy -1141 kcal/mol

---

Na2Li3CoO4
Space group Pnnm (No. 58), 40 atoms in the conventional cell
Cell: a = 7.895 Å, b = 8.117 Å, c = 6.500 Å
Na ×4; neighbours 6 O at 2.40–2.75 Å
Na ×4; neighbours 6 O at 2.40–2.50 Å
Li ×8; neighbours 4 O at 1.94–2.01 Å
Li ×4; neighbours 4 O at 1.88–2.05 Å
Co ×4; neighbours 4 O at 1.83–1.91 Å
O ×4; neighbours 1 Co at 1.89 Å, 3 Li at 1.94–2.05 Å, 3 Na at 2.40–2.50 Å
O ×8; neighbours 1 Co at 1.83 Å, 3 Li at 1.88–2.00 Å, 3 Na at 2.40–2.75 Å
O ×4; neighbours 1 Co at 1.91 Å, 3 Li at 2.01–2.04 Å, 3 Na at 2.41–2.44 Å
Volume 104.1 Å³ per formula unit, formation energy -408 kcal/mol